Relaxed crystal structures (computed, ±0.03 eV per atom)

BaYMn2O6
Space group C2/m (No. 12), 40 atoms in the conventional cell
Cell: a = 7.796 Å, b = 7.634 Å, c = 7.639 Å, β = 90.53 °
Ba ×4 at 0.2525 0.5000 0.0042; neighbours 12 O at 2.57–3.16 Å
Y ×4 at 0.7360 0.5000 0.4945; neighbours 12 O at 2.37–3.10 Å
Mn ×8 at 0.0006 0.7496 0.7421; neighbours 6 O at 1.90–1.98 Å
O ×4 at 0.4763 0.5000 0.7586; neighbours 2 Mn at 1.93 Å, 2 Y at 2.53–2.87 Å, 2 Ba at 2.57–2.77 Å
O ×4 at 0.0000 0.8039 0.5000; neighbours 2 Mn at 1.90 Å, 4 Y at 2.37–3.10 Å
O ×4 at 0.0000 0.7312 0.0000; neighbours 2 Mn at 1.98 Å, 4 Ba at 2.64–2.82 Å
O ×4 at 0.9781 0.5000 0.3066; neighbours 2 Mn at 1.95 Å, 2 Y at 2.38–2.69 Å, 2 Ba at 2.96–3.16 Å
O ×8 at 0.7512 0.7291 0.7157; neighbours 2 Mn at 1.96 Å, 2 Y at 2.43–2.62 Å, 2 Ba at 2.76–3.02 Å
Volume 113.7 Å³ per formula unit, formation energy -27.50 eV per formula unit

Ba2YMn3O7
Space group Cmmm (No. 65), 52 atoms in the conventional cell
Cell: a = 7.939 Å, b = 23.140 Å, c = 3.871 Å
Ba ×8 at 0.7479 0.0889 0.5000; neighbours 10 O at 2.76–3.18 Å
Y ×4 at 0.7500 0.2500 0.5000; neighbours 8 O at 2.35–2.50 Å
Mn ×2 at 0.0000 0.0000 0.0000; neighbours 4 O at 1.90–1.99 Å
Mn ×4 at 0.5000 0.1732 0.0000; neighbours 5 O at 1.92–2.10 Å
Mn ×2 at 0.5000 0.0000 0.0000; neighbours 4 O at 1.91–1.98 Å
Mn ×4 at 0.0000 0.1709 0.0000; neighbours 5 O at 2.02–2.13 Å
O ×4 at 0.7502 0.5000 0.0000; neighbours 2 Mn at 1.98 Å, 4 Ba at 2.82 Å
O ×4 at 0.5000 0.1842 0.5000; neighbours 2 Mn at 1.95 Å, 2 Y at 2.50 Å, 2 Ba at 2.95 Å
O ×4 at 0.0000 0.1958 0.5000; neighbours 2 Mn at 2.02 Å, 2 Y at 2.35 Å, 2 Ba at 3.18 Å
O ×8 at 0.7374 0.1891 0.0000; neighbours 2 Mn at 1.92–2.13 Å, 2 Y at 2.40 Å, 2 Ba at 3.02 Å
O ×4 at 0.5000 0.0826 0.0000; neighbours 2 Mn at 1.91–2.10 Å, 4 Ba at 2.76 Å
O ×4 at 0.0000 0.0823 0.0000; neighbours 2 Mn at 1.90–2.05 Å, 4 Ba at 2.79 Å
Volume 177.8 Å³ per formula unit, formation energy -35.43 eV per formula unit

---

Relaxed crystal structures (±5 kJ/mol per atom)

Ba5Y8Mn4O21
Space group I4/m (No. 87), 76 atoms in the conventional cell
Cell: a = 13.811 Å, c = 5.725 Å
Ba ×2 at 0.0000 0.0000 0.0000; neighbours 10 O at 2.86–2.92 Å
Ba ×8 at 0.8609 0.4650 0.0000; neighbours 10 O at 2.63–3.24 Å
Y ×8 at 0.8309 0.7516 0.0000; neighbours 7 O at 2.25–2.50 Å
Y ×8 at 0.6422 0.5883 0.0000; neighbours 7 O at 2.28–2.42 Å
Mn ×8 at 0.2508 0.4597 0.5000; neighbours 5 O at 2.03–2.13 Å
O ×2 at 0.5000 0.5000 0.0000; neighbours 4 Y at 2.31 Å, 2 Ba at 2.86 Å
O ×8 at 0.0386 0.3733 0.0000; neighbours 1 Mn at 2.03 Å, 1 Y at 2.50 Å, 4 Ba at 2.63–2.87 Å
O ×16 at 0.9514 0.8225 0.7491; neighbours 1 Mn at 2.13 Å, 3 Y at 2.28–2.42 Å, 2 Ba at 2.91 Å
O ×16 at 0.7578 0.6487 0.7506; neighbours 1 Mn at 2.08 Å, 3 Y at 2.25–2.34 Å, 2 Ba at 3.20–3.24 Å
Volume 546.0 Å³ per formula unit, formation energy -12162 kJ/mol
Same arrangement of atoms: Ba5Zn4Ho8O21, Ba5Zn4Eu8O21, Ba5Nd8Mn4O21, Ba5Ho8Mn4O21

Ba2YMn3O8
Space group P4/mmm (No. 123), 14 atoms in the conventional cell
Cell: a = 3.896 Å, c = 11.539 Å
Ba ×2 at 0.5000 0.5000 0.1655; neighbours 12 O at 2.73–3.14 Å
Y ×1 at 0.5000 0.5000 0.5000; neighbours 8 O at 2.39 Å
Mn ×1 at 0.0000 0.0000 0.0000; neighbours 6 O at 1.95–1.97 Å
Mn ×2 at 0.0000 0.0000 0.3429; neighbours 5 O at 1.98 Å
O ×2 at 0.5000 0.0000 0.0000; neighbours 2 Mn at 1.95 Å, 4 Ba at 2.73 Å
O ×2 at 0.0000 0.0000 0.1710; neighbours 2 Mn at 1.97 Å, 4 Ba at 2.76 Å
O ×4 at 0.0000 0.5000 0.3794; neighbours 2 Mn at 1.99 Å, 2 Y at 2.39 Å, 2 Ba at 3.14 Å
Volume 175.2 Å³ per formula unit, formation energy -3710 kJ/mol
Same arrangement of atoms: Sr2YFe3O8, Ba2Ni3YO8, Ag3Ba2YO8, Ba2Cu3YO8

BaMn2P2
Space group I4/mmm (No. 139), 10 atoms in the conventional cell
Cell: a = 4.037 Å, c = 13.014 Å
Ba ×2 at 0.0000 0.0000 0.0000; neighbours 8 P at 3.40 Å, 8 Mn at 3.83 Å, 4 Ba at 4.04 Å
Mn ×4 at 0.0000 0.5000 0.2500; neighbours 4 P at 2.46 Å, 4 Mn at 2.85 Å, 4 Ba at 3.83 Å
P ×4 at 0.5000 0.5000 0.1418; neighbours 4 Mn at 2.46 Å, 4 Ba at 3.40 Å
Volume 106.0 Å³ per formula unit, formation energy -454 kJ/mol
Same arrangement of atoms: BaMn2Bi2, KRh2As2, RbRh2As2

BaPr2MnS5
Space group I4/mcm (No. 140), 36 atoms in the conventional cell
Cell: a = 7.827 Å, c = 13.722 Å
Ba ×4 at 0.0000 0.0000 0.2500; neighbours 10 S at 3.38–3.43 Å
Pr ×8 at 0.1605 0.3395 0.0000; neighbours 8 S at 2.75–3.06 Å
Mn ×4 at 0.0000 0.5000 0.2500; neighbours 4 S at 2.34 Å
S ×16 at 0.8469 0.3469 0.1327; neighbours 1 Mn at 2.34 Å, 3 Pr at 2.75–3.06 Å, 2 Ba at 3.38 Å
S ×4 at 0.5000 0.5000 0.0000; neighbours 4 Pr at 2.94 Å, 2 Ba at 3.43 Å
Volume 210.2 Å³ per formula unit, formation energy -1876 kJ/mol
Same arrangement of atoms: BaCe2MnS5, BaZnLa2O5, BaSm2FeS5, BaZnNd2O5